# Crystal structures (calculated, ±5 kJ/mol per atom)

### Li2BiV3O8
Space group P1 (No. 1), 56 atoms in the conventional cell
Cell: a = 8.578 Å, b = 8.611 Å, c = 8.681 Å, α = 89.97 °, β = 89.93 °, γ = 89.91 °
Li ×1 at 0.9769 0.0077 0.9792
Li ×1 at 0.7368 0.7485 0.2442
Li ×1 at 0.2446 0.7475 0.7668
Li ×1 at 0.4771 0.4977 0.0051
Li ×1 at 0.0122 0.4968 0.5071
Li ×1 at 0.2660 0.2556 0.2521
Li ×1 at 0.7515 0.2445 0.7404
Li ×1 at 0.5198 0.9989 0.4913
V ×1 at 0.3598 0.8912 0.1444
V ×1 at 0.1603 0.8744 0.4163
V ×1 at 0.8811 0.8604 0.6227
V ×1 at 0.3869 0.6401 0.3736
V ×1 at 0.6518 0.6206 0.6116
V ×1 at 0.8747 0.6102 0.8457
V ×1 at 0.6380 0.3928 0.3620
V ×1 at 0.8352 0.3804 0.0871
V ×1 at 0.1093 0.3616 0.8747
V ×1 at 0.6094 0.1391 0.1250
V ×1 at 0.3492 0.1250 0.8903
V ×1 at 0.1189 0.1068 0.6463
Bi ×1 at 0.6099 0.8788 0.8841
Bi ×1 at 0.1002 0.6228 0.1271
Bi ×1 at 0.3787 0.3789 0.6231
Bi ×1 at 0.8945 0.1228 0.3544
O ×1 at 0.5955 0.9018 0.1348
O ×1 at 0.3470 0.8919 0.9268
O ×1 at 0.1135 0.8772 0.6323
O ×1 at 0.1579 0.9067 0.1839
O ×1 at 0.9227 0.8707 0.3921
O ×1 at 0.3816 0.8661 0.3785
O ×1 at 0.6727 0.8563 0.5998
O ×1 at 0.8775 0.8437 0.8454
O ×1 at 0.3754 0.6616 0.1506
O ×1 at 0.1829 0.6302 0.4077
O ×1 at 0.8799 0.6315 0.6197
O ×1 at 0.4147 0.6276 0.6094
O ×1 at 0.6369 0.5977 0.8122
O ×1 at 0.6148 0.6224 0.3863
O ×1 at 0.8432 0.6077 0.0718
O ×1 at 0.1085 0.5992 0.8794
O ×1 at 0.4119 0.4048 0.3588
O ×1 at 0.6527 0.3933 0.5777
O ×1 at 0.8750 0.3810 0.8728
O ×1 at 0.8434 0.4049 0.3219
O ×1 at 0.0708 0.3709 0.1070
O ×1 at 0.6288 0.3767 0.1216
O ×1 at 0.3367 0.3514 0.8919
O ×1 at 0.1158 0.3433 0.6498
O ×1 at 0.6354 0.1587 0.3539
O ×1 at 0.8354 0.1449 0.0991
O ×1 at 0.1245 0.1249 0.8676
O ×1 at 0.5897 0.1286 0.8941
O ×1 at 0.3637 0.0943 0.6903
O ×1 at 0.3810 0.1220 0.1157
O ×1 at 0.1695 0.1130 0.4455
O ×1 at 0.8980 0.0921 0.6276
Volume 160.3 Å³ per formula unit, formation energy -2970 kJ/mol

---

### LiY4Bi4O12
Space group P1 (No. 1), 21 atoms in the conventional cell
Cell: a = 5.888 Å, b = 6.327 Å, c = 8.734 Å, α = 91.86 °, β = 90.14 °, γ = 94.37 °
Li ×1 at 0.3531 0.2934 0.0355
Y ×1 at 0.9583 0.0418 0.7124
Y ×1 at 0.5116 0.5421 0.2854
Y ×1 at 0.5308 0.4820 0.6975
Y ×1 at 0.9919 0.0429 0.2126
Bi ×1 at 0.0306 0.5567 0.4998
Bi ×1 at 0.5208 0.0452 0.4741
Bi ×1 at 0.4727 0.8696 0.0073
Bi ×1 at 0.9163 0.4476 0.9906
O ×1 at 0.6862 0.3904 0.4711
O ×1 at 0.1753 0.3213 0.6291
O ×1 at 0.7418 0.7630 0.1374
O ×1 at 0.4184 0.5522 0.9345
O ×1 at 0.4110 0.7104 0.5316
O ×1 at 0.8642 0.9703 0.4505
O ×1 at 0.0730 0.1208 0.9556
O ×1 at 0.6933 0.2705 0.1443
O ×1 at 0.2259 0.3242 0.2495
O ×1 at 0.6072 0.1275 0.7104
O ×1 at 0.2845 0.8242 0.2060
O ×1 at 0.8874 0.6892 0.7077
Volume 324.3 Å³ per formula unit, formation energy -4837 kJ/mol

---

### LiY4Bi4O12
Space group P1 (No. 1), 21 atoms in the conventional cell
Cell: a = 5.496 Å, b = 5.761 Å, c = 10.483 Å, α = 88.08 °, β = 87.85 °, γ = 89.92 °
Li ×1 at 0.9409 0.5929 0.7165
Y ×1 at 0.9677 0.9849 0.2564
Y ×1 at 0.4384 0.5022 0.7493
Y ×1 at 0.5677 0.4915 0.2521
Y ×1 at 0.0312 0.0388 0.7561
Bi ×1 at 0.0578 0.4759 0.4338
Bi ×1 at 0.4971 0.9551 0.5288
Bi ×1 at 0.5607 0.0125 0.9866
Bi ×1 at 0.0845 0.5021 0.0386
O ×1 at 0.2989 0.2310 0.6312
O ×1 at 0.7633 0.2372 0.3727
O ×1 at 0.1380 0.7107 0.8704
O ×1 at 0.7948 0.7375 0.1120
O ×1 at 0.7705 0.7156 0.3826
O ×1 at 0.2127 0.7434 0.6185
O ×1 at 0.7775 0.2543 0.0927
O ×1 at 0.2629 0.2434 0.9025
O ×1 at 0.7846 0.3294 0.7732
O ×1 at 0.2402 0.2635 0.2778
O ×1 at 0.6967 0.8202 0.6906
O ×1 at 0.2595 0.7308 0.3075
Volume 331.5 Å³ per formula unit, formation energy -4792 kJ/mol

---

### LiPd2Bi
Space group Fm-3m (No. 225), 16 atoms in the conventional cell
Cell: a = 6.404 Å
Li ×4 at 0.0000 0.0000 0.5000
Bi ×4 at 0.0000 0.0000 0.0000
Pd ×8 at 0.7500 0.7500 0.7500
Volume 65.7 Å³ per formula unit, formation energy -175 kJ/mol

---

### Li3BiS3
Space group Pna2_1 (No. 33), 28 atoms in the conventional cell
Cell: a = 7.673 Å, b = 6.777 Å, c = 10.220 Å
Li ×4 at 0.5528 0.0354 0.2306
Li ×4 at 0.6041 0.3371 0.6788
Li ×4 at 0.7381 0.3665 0.3819
Bi ×4 at 0.7846 0.8877 0.5007
S ×4 at 0.5338 0.1387 0.4933
S ×4 at 0.6570 0.6870 0.6868
S ×4 at 0.6684 0.6912 0.3070
Volume 132.9 Å³ per formula unit, formation energy -728 kJ/mol

---

### LiBiS2
Space group I4_1/amd (No. 141), 16 atoms in the conventional cell, origin choice 2
Cell: a = 5.512 Å, c = 11.030 Å
Li ×4 at 0.0000 0.2500 0.8750
Bi ×4 at 0.5000 0.2500 0.1250
S ×8 at 0.0000 0.7500 0.3710
Volume 83.8 Å³ per formula unit, formation energy -290 kJ/mol

---

### Li4Bi2S7
Space group Pc (No. 7), 26 atoms in the conventional cell
Cell: a = 6.196 Å, b = 12.275 Å, c = 8.843 Å, β = 124.82 °
Li ×2 at 0.3708 0.3558 0.5313
Li ×2 at 0.7049 0.5825 0.8749
Li ×2 at 0.2572 0.0784 0.6095
Li ×2 at 0.6318 0.8643 0.9653
Bi ×2 at 0.1551 0.7207 0.3542
Bi ×2 at 0.8631 0.2276 0.1248
S ×2 at 0.9424 0.9833 0.6636
S ×2 at 0.3174 0.9829 0.3977
S ×2 at 0.0014 0.7468 0.0135
S ×2 at 0.7056 0.2243 0.7727
S ×2 at 0.3260 0.7273 0.7538
S ×2 at 0.0489 0.4855 0.8384
S ×2 at 0.6740 0.4849 0.0999
Volume 276.1 Å³ per formula unit, formation energy -942 kJ/mol

---

### Li5BiS4
Space group P4_2/nmc (No. 137), 80 atoms in the conventional cell, origin choice 2
Cell: a = 16.400 Å, c = 5.874 Å
Li ×8 at 0.9870 0.0130 0.2500
Li ×16 at 0.1111 0.3631 0.8198
Li ×8 at 0.1216 0.6216 0.2500
Li ×4 at 0.2500 0.2500 0.3425
Li ×2 at 0.2500 0.7500 0.7500
Li ×2 at 0.2500 0.7500 0.2500
Bi ×8 at 0.0192 0.7500 0.7076
S ×16 at 0.0096 0.1143 0.5349
S ×8 at 0.1309 0.2500 0.0950
S ×8 at 0.1316 0.7500 0.0261
Volume 197.5 Å³ per formula unit, formation energy -1089 kJ/mol

* * *

# Crystal structures (±3 kJ/mol per atom)

### Li2BiS2
Space group Immm (No. 71), 10 atoms in the conventional cell
Cell: a = 3.954 Å, b = 3.981 Å, c = 13.419 Å
Li ×4 at 0.0000 0.0000 0.2585; neighbours 4 S at 2.34–2.48 Å
Bi ×2 at 0.0000 0.0000 0.0000; neighbours 4 S at 2.81 Å
S ×4 at 0.5000 0.0000 0.3517; neighbours 4 Li at 2.34–2.48 Å, 2 Bi at 2.81 Å
Volume 105.6 Å³ per formula unit, formation energy -432 kJ/mol

### Li2BiS2
Space group Imm2 (No. 44), 10 atoms in the conventional cell
Cell: a = 3.939 Å, b = 13.432 Å, c = 4.001 Å
Li ×4 at 0.5000 0.7425 0.4938; neighbours 4 S at 2.34–2.49 Å
Bi ×2 at 0.0000 0.5000 0.0315; neighbours 4 S at 2.71–2.94 Å
S ×4 at 0.5000 0.8514 0.9904; neighbours 4 Li at 2.34–2.49 Å, 2 Bi at 2.71–2.94 Å
Volume 105.8 Å³ per formula unit, formation energy -432 kJ/mol

### Li2BiS3
Space group P-1 (No. 2), 12 atoms in the conventional cell
Cell: a = 5.689 Å, b = 6.845 Å, c = 7.265 Å, α = 78.46 °, β = 69.74 °, γ = 70.92 °
Li ×2 at 0.4747 0.8800 0.7047; neighbours 4 S at 2.46–2.56 Å
Li ×2 at 0.2055 0.3229 0.9450; neighbours 4 S at 2.34–2.84 Å
Bi ×2 at 0.8566 0.2656 0.6173; neighbours 6 S at 2.57–3.32 Å
S ×2 at 0.6634 0.3814 0.0253; neighbours 1 S at 2.12 Å, 3 Li at 2.44–2.84 Å, 1 Bi at 2.96 Å
S ×2 at 0.3091 0.2642 0.6156; neighbours 3 Li at 2.34–2.52 Å, 3 Bi at 2.57–3.32 Å
S ×2 at 0.0965 0.1203 0.2542; neighbours 2 Li at 2.39–2.56 Å, 2 Bi at 2.58–2.73 Å
Volume 124.8 Å³ per formula unit, formation energy -486 kJ/mol